## Crystal structure (computed, from a machine-learned potential, ±5 kJ/mol per atom)

GdZn
Space group Pm-3m (No. 221), 2 atoms in the conventional cell
Cell: a = 3.580 Å
Gd ×1 at 0.0000 0.0000 0.0000
Zn ×1 at 0.5000 0.5000 0.5000
Volume 45.9 Å³ per formula unit, formation energy -68 kJ/mol